# Polymorphs of MgNi2S4 (computed, ±5 kJ/mol)

1) Imm2, 118.1 Å³ per formula unit, relative energy 105.8 kJ/mol; a = 3.414 Å, b = 3.440 Å, c = 20.107 Å
   Mg (0.500, 0.000, 0.527): 6 S at 2.44–2.57 Å
   Ni (0.000, 0.500, 0.398): 6 S at 2.20–2.42 Å
   Ni (0.500, 0.500, 0.223): 4 S at 2.16–2.20 Å
   S (0.000, 0.500, 0.512): 1 Ni at 2.29 Å, 4 Mg at 2.44 Å
   S (0.500, 0.000, 0.399): 4 Ni at 2.42 Å, 1 Mg at 2.57 Å
   S (0.000, 0.500, 0.289): 3 Ni at 2.16–2.20 Å
   S (0.000, 0.500, 0.154): 2 Ni at 2.20 Å, 1 Mg at 2.56 Å

2) R-3m, 112.7 Å³ per formula unit, relative energy 0.0 kJ/mol; a = 3.583 Å, c = 30.412 Å
   Mg (0.000, 0.000, 0.000): 6 S at 2.58 Å
   Ni (0.333, 0.667, 0.763): 6 S at 2.35–2.49 Å
   S (0.000, 0.000, 0.717): 3 Ni at 2.49 Å, 3 Mg at 2.58 Å
   S (0.667, 0.333, 0.799): 1 S at 2.06 Å, 3 Ni at 2.35 Å

3) Fd-3m, 120.7 Å³ per formula unit, relative energy 56.5 kJ/mol; a = 9.884 Å; origin choice 2
   Mg (0.375, 0.875, 0.375): 4 S at 2.40 Å
   Ni (0.000, 0.500, 0.000): 6 S at 2.33 Å
   S (0.235, 0.735, 0.235): 3 Ni at 2.33 Å, 1 Mg at 2.40 Å